## Crystal structures of Sm2Ni7 (computed, ±7 meV/atom)

1) P6_3/mmc, 128.3 Å³ per formula unit, energy above the lowest 0 meV/atom; a = 4.951 Å, c = 24.175 Å
   Sm (0.333, 0.667, 0.471): 12 Ni at 2.83–3.14 Å, 4 Sm at 3.19–3.50 Å
   Sm (0.333, 0.667, 0.326): 18 Ni at 2.86–3.26 Å, 2 Sm at 3.50–3.68 Å
   Ni (0.000, 0.000, 0.500): 6 Ni at 2.53 Å, 6 Sm at 2.94 Å
   Ni (0.833, 0.167, 0.250): 8 Ni at 2.44–2.48 Å, 4 Sm at 3.08 Å
   Ni (0.833, 0.167, 0.414): 7 Ni at 2.43–2.53 Å, 5 Sm at 2.83–3.26 Å
   Ni (0.000, 0.000, 0.332): 9 Ni at 2.44–2.86 Å, 3 Sm at 2.86 Å
   Ni (0.333, 0.667, 0.668): 9 Ni at 2.43–2.86 Å, 3 Sm at 2.86 Å

2) R-3m, 128.3 Å³ per formula unit, energy above the lowest 0 meV/atom; a = 4.951 Å, c = 36.258 Å
   Sm (0.000, 0.000, 0.949): 18 Ni at 2.86–3.26 Å, 2 Sm at 3.50–3.67 Å
   Sm (0.000, 0.000, 0.853): 12 Ni at 2.83–3.14 Å, 4 Sm at 3.19–3.50 Å
   Ni (0.667, 0.333, 0.833): 6 Ni at 2.53 Å, 6 Sm at 2.95 Å
   Ni (0.000, 0.000, 0.722): 9 Ni at 2.43–2.86 Å, 3 Sm at 2.86 Å
   Ni (0.667, 0.333, 0.945): 9 Ni at 2.44–2.86 Å, 3 Sm at 2.86 Å
   Ni (0.833, 0.667, 0.667): 8 Ni at 2.44–2.48 Å, 4 Sm at 3.08 Å
   Ni (0.000, 0.500, 0.891): 7 Ni at 2.43–2.53 Å, 5 Sm at 2.83–3.26 Å